Crystal structures (computed, ±0.07 eV/atom)

### YbAc3
Space group P6_3/mmc (No. 194), 8 atoms in the conventional cell
Cell: a = 7.884 Å, c = 6.309 Å
Ac ×6 at 0.3352 0.1676 0.7500; neighbours 4 Yb at 3.88–3.94 Å, 8 Ac at 3.90–3.96 Å
Yb ×2 at 0.6667 0.3333 0.2500; neighbours 12 Ac at 3.88–3.94 Å
Volume 169.8 Å³ per formula unit, formation energy 0.028 eV/atom

---

### Mg5Zn4Mn3Si4O24
Space group Cm (No. 8), 80 atoms in the conventional cell
Cell: a = 8.154 Å, b = 5.966 Å, c = 17.743 Å, β = 90.02 °
Mg ×4 at 0.2498 0.2561 0.0033; neighbours 6 O at 1.99–2.09 Å
Mg ×4 at 0.7504 0.7499 0.4986; neighbours 6 O at 2.02–2.06 Å
Mg ×2 at 0.4942 0.5000 0.8943; neighbours 6 O at 1.97–2.31 Å
Mn ×2 at 0.4843 0.5000 0.0931; neighbours 6 O at 1.74–2.19 Å
Mn ×2 at 0.9865 0.5000 0.4156; neighbours 6 O at 1.73–2.13 Å
Mn ×2 at 0.0142 0.5000 0.5815; neighbours 6 O at 1.73–2.13 Å
Zn ×4 at 0.8839 0.7456 0.7446; neighbours 4 O at 1.91–1.99 Å
Zn ×4 at 0.1195 0.7494 0.2532; neighbours 4 O at 1.92–1.99 Å
Si ×2 at 0.1284 0.5000 0.8446; neighbours 4 O at 1.62–1.64 Å
Si ×2 at 0.8717 0.5000 0.1564; neighbours 4 O at 1.62–1.65 Å
Si ×2 at 0.3730 0.5000 0.3491; neighbours 4 O at 1.62–1.65 Å
Si ×2 at 0.6274 0.5000 0.6480; neighbours 4 O at 1.62–1.65 Å
O ×4 at 0.0028 0.1851 0.0085; neighbours 1 Mn at 1.87 Å, 3 Mg at 2.06–2.31 Å
O ×4 at 0.0004 0.7029 0.4984; neighbours 2 Mn at 1.91 Å, 2 Mg at 2.06 Å
O ×2 at 0.7291 0.5000 0.9317; neighbours 3 Mg at 1.99–2.03 Å
O ×2 at 0.2718 0.5000 0.0825; neighbours 1 Mn at 1.74 Å, 2 Mg at 2.03 Å
O ×2 at 0.7753 0.5000 0.4221; neighbours 1 Mn at 1.73 Å, 2 Mg at 2.03 Å
O ×2 at 0.2254 0.5000 0.5749; neighbours 1 Mn at 1.73 Å, 2 Mg at 2.02 Å
O ×2 at 0.2400 0.5000 0.9214; neighbours 1 Si at 1.64 Å, 3 Mg at 2.06–2.13 Å
O ×2 at 0.7515 0.5000 0.0837; neighbours 1 Si at 1.62 Å, 2 Mg at 2.09 Å, 1 Mn at 2.19 Å
O ×2 at 0.2473 0.5000 0.4205; neighbours 1 Si at 1.63 Å, 2 Mg at 2.04 Å, 1 Mn at 2.13 Å
O ×2 at 0.7534 0.5000 0.5767; neighbours 1 Si at 1.63 Å, 2 Mg at 2.04 Å, 1 Mn at 2.13 Å
O ×4 at 0.0134 0.2800 0.8367; neighbours 1 Si at 1.62 Å, 1 Zn at 1.95 Å, 1 Mg at 1.97 Å
O ×4 at 0.9852 0.2713 0.1606; neighbours 1 Si at 1.65 Å, 1 Zn at 1.98 Å, 1 Mn at 2.01 Å
O ×4 at 0.9866 0.7714 0.3466; neighbours 1 Si at 1.65 Å, 1 Zn at 1.99 Å, 1 Mn at 2.03 Å
O ×4 at 0.0142 0.7707 0.6502; neighbours 1 Si at 1.65 Å, 1 Zn at 1.99 Å, 1 Mn at 2.02 Å
O ×2 at 0.2558 0.5000 0.7733; neighbours 1 Si at 1.64 Å, 2 Zn at 1.91 Å
O ×2 at 0.7589 0.5000 0.2320; neighbours 1 Si at 1.63 Å, 2 Zn at 1.92 Å
O ×2 at 0.2614 0.5000 0.2733; neighbours 1 Si at 1.62 Å, 2 Zn at 1.92 Å
O ×2 at 0.7378 0.5000 0.7240; neighbours 1 Si at 1.62 Å, 2 Zn at 1.92 Å
Volume 431.6 Å³ per formula unit, formation energy -2.426 eV/atom